# Relaxed crystal structures (computed, ±1.2 kcal/mol per atom)

Ca2ZnH4P2O10
Space group P-1 (No. 2), 19 atoms in the conventional cell
Cell: a = 5.445 Å, b = 5.709 Å, c = 6.734 Å, α = 107.26 °, β = 97.29 °, γ = 108.77 °
Ca ×2 at 0.1517 0.3025 0.7623; neighbours 8 O at 2.36–2.61 Å
Zn ×1 at 0.5000 0.0000 0.0000; neighbours 6 O at 1.99–2.16 Å
P ×2 at 0.1668 0.3360 0.2451; neighbours 4 O at 1.52–1.56 Å
H ×2 at 0.4194 0.8327 0.3149; neighbours 1 O at 0.99 Å
H ×2 at 0.6458 0.1254 0.3967; neighbours 1 O at 0.99 Å
O ×2 at 0.3986 0.3412 0.1316; neighbours 1 P at 1.55 Å, 1 Zn at 2.16 Å, 2 Ca at 2.48–2.58 Å
O ×2 at 0.9105 0.2559 0.0679; neighbours 1 P at 1.56 Å, 1 Zn at 2.14 Å, 2 Ca at 2.59–2.61 Å
O ×2 at 0.1355 0.1574 0.3755; neighbours 1 P at 1.52 Å, 2 Ca at 2.40–2.47 Å
O ×2 at 0.2194 0.6230 0.3870; neighbours 1 P at 1.54 Å, 1 Ca at 2.36 Å
O ×2 at 0.4283 0.0495 0.7211; neighbours 2 H at 0.99 Å, 1 Zn at 1.99 Å, 1 Ca at 2.39 Å
Volume 183.5 Å³ per formula unit, formation energy -1047 kcal/mol

---

CaPtH6O6
Space group C2 (No. 5), 56 atoms in the conventional cell
Cell: a = 5.248 Å, b = 9.313 Å, c = 9.804 Å, β = 95.40 °
Ca ×2 at 0.5000 0.1821 0.0000; neighbours 6 O at 2.33–2.39 Å
Ca ×2 at 0.0000 0.3303 0.5000; neighbours 6 O at 2.32–2.36 Å
H ×4 at 0.8383 0.3418 0.8590; neighbours 1 O at 0.97 Å
H ×4 at 0.7707 0.0848 0.5275; neighbours 1 O at 0.98 Å
H ×4 at 0.2084 0.2446 0.7717; neighbours 1 O at 0.98 Å
H ×4 at 0.5117 0.2697 0.6404; neighbours 1 O at 0.97 Å
H ×4 at 0.2400 0.4558 0.9336; neighbours 1 O at 0.98 Å
H ×4 at 0.4547 0.0244 0.7055; neighbours 1 O at 0.98 Å
Pt ×4 at 0.0074 0.0103 0.7492; neighbours 6 O at 1.99–2.01 Å
O ×4 at 0.1371 0.1887 0.8439; neighbours 1 H at 0.98 Å, 1 Pt at 1.99 Å, 1 Ca at 2.33 Å
O ×4 at 0.3683 0.3339 0.6507; neighbours 1 H at 0.97 Å, 1 Pt at 2.01 Å, 1 Ca at 2.32 Å
O ×4 at 0.7025 0.0212 0.8562; neighbours 1 H at 0.98 Å, 1 Pt at 2.00 Å, 1 Ca at 2.38 Å
O ×4 at 0.8111 0.4984 0.6397; neighbours 1 H at 0.98 Å, 1 Pt at 2.01 Å, 1 Ca at 2.36 Å
O ×4 at 0.6861 0.3825 0.8937; neighbours 1 H at 0.97 Å, 1 Pt at 2.01 Å, 1 Ca at 2.39 Å
O ×4 at 0.8155 0.1396 0.6113; neighbours 1 H at 0.98 Å, 1 Pt at 2.01 Å, 1 Ca at 2.34 Å
Volume 119.3 Å³ per formula unit, formation energy -441 kcal/mol

---

CaRe3H9S4O6
Space group P-3 (No. 147), 46 atoms in the conventional cell
Cell: a = 8.307 Å, c = 9.325 Å
Ca ×2 at 0.3333 0.6667 0.6191; neighbours 6 O at 2.34–2.39 Å
Re ×6 at 0.0530 0.2001 0.8866; neighbours 1 O at 2.11 Å, 4 S at 2.40–2.42 Å, 4 Re at 2.58 Å
H ×6 at 0.0488 0.4881 0.8069; neighbours 1 O at 0.97 Å
H ×6 at 0.6726 0.8082 0.4624; neighbours 1 O at 0.97 Å
H ×6 at 0.6118 0.9330 0.3817; neighbours 1 O at 0.99 Å
S ×2 at 0.0000 0.0000 0.6847; neighbours 3 Re at 2.40 Å
S ×6 at 0.7270 0.1003 0.8965; neighbours 3 Re at 2.40–2.42 Å
O ×6 at 0.1001 0.4243 0.7528; neighbours 1 H at 0.97 Å, 1 Re at 2.11 Å, 1 Ca at 2.34 Å
O ×6 at 0.5949 0.8640 0.4719; neighbours 2 H at 0.97–0.99 Å, 1 Ca at 2.39 Å
Volume 278.7 Å³ per formula unit, formation energy -634 kcal/mol

---

CaH6S4O16
Space group P-1 (No. 2), 27 atoms in the conventional cell
Cell: a = 5.625 Å, b = 7.866 Å, c = 8.568 Å, α = 75.38 °, β = 86.82 °, γ = 85.79 °
Ca ×1 at 0.0000 0.0000 0.0000; neighbours 6 O at 2.30–2.32 Å
H ×2 at 0.3875 0.3183 0.5343; neighbours 1 O at 0.99 Å
H ×2 at 0.2288 0.4556 0.7362; neighbours 1 O at 0.98 Å
H ×2 at 0.6633 0.8456 0.6378; neighbours 1 O at 0.99 Å
S ×2 at 0.5167 0.1592 0.7568; neighbours 4 O at 1.44–1.59 Å
S ×2 at 0.1535 0.7279 0.7081; neighbours 3 O at 1.45–1.64 Å
O ×2 at 0.5478 0.6583 0.3679; neighbours 1 H at 0.99 Å, 1 S at 1.59 Å
O ×2 at 0.5157 0.0282 0.6657; neighbours 1 S at 1.44 Å
O ×2 at 0.6709 0.8548 0.1185; neighbours 1 S at 1.45 Å, 1 Ca at 2.30 Å
O ×2 at 0.7461 0.1806 0.8142; neighbours 1 S at 1.44 Å, 1 Ca at 2.32 Å
O ×2 at 0.0449 0.8153 0.8268; neighbours 1 S at 1.45 Å, 1 Ca at 2.32 Å
O ×2 at 0.2724 0.2704 0.3762; neighbours 1 H at 0.99 Å, 1 O at 1.45 Å
O ×2 at 0.0324 0.2312 0.4397; neighbours 1 O at 1.45 Å, 1 S at 1.64 Å
O ×2 at 0.1173 0.5283 0.7886; neighbours 1 H at 0.98 Å, 1 S at 1.57 Å
Volume 365.5 Å³ per formula unit, formation energy -808 kcal/mol

---

Ca2H2S2O9
Space group C2 (No. 5), 90 atoms in the conventional cell
Cell: a = 17.341 Å, b = 6.884 Å, c = 11.951 Å, β = 133.39 °
Ca ×2 at 0.5000 0.9789 0.5000; neighbours 8 O at 2.37–2.62 Å
Ca ×4 at 0.6623 0.3236 0.4453; neighbours 9 O at 2.34–2.93 Å
Ca ×4 at 0.3354 0.7770 0.0711; neighbours 8 O at 2.34–2.60 Å
Ca ×2 at 0.5000 0.4857 0.0000; neighbours 9 O at 2.36–2.68 Å
H ×4 at 0.5288 0.0579 0.0853; neighbours 1 O at 0.96 Å
H ×4 at 0.6748 0.4706 0.7010; neighbours 1 O at 0.96 Å
H ×4 at 0.7378 0.6089 0.6868; neighbours 1 O at 0.97 Å
S ×4 at 0.2526 0.9805 0.2535; neighbours 4 O at 1.46 Å
S ×4 at 0.4204 0.8149 0.6952; neighbours 4 O at 1.46–1.48 Å
S ×4 at 0.5861 0.2952 0.8098; neighbours 4 O at 1.46–1.49 Å
O ×4 at 0.3162 0.8575 0.2413; neighbours 1 S at 1.47 Å, 2 Ca at 2.34–2.62 Å
O ×4 at 0.1791 0.1049 0.1162; neighbours 1 S at 1.48 Å, 2 Ca at 2.39–2.51 Å
O ×4 at 0.1873 0.8589 0.2628; neighbours 1 S at 1.47 Å, 2 Ca at 2.51–2.68 Å
O ×4 at 0.3293 0.0963 0.3933; neighbours 1 S at 1.46 Å, 2 Ca at 2.41 Å
O ×4 at 0.3347 0.6708 0.5996; neighbours 1 S at 1.47 Å, 2 Ca at 2.42–2.46 Å
O ×4 at 0.4908 0.7690 0.8608; neighbours 1 S at 1.48 Å, 2 Ca at 2.50–2.53 Å
O ×4 at 0.4886 0.8096 0.6623; neighbours 1 S at 1.48 Å, 2 Ca at 2.39–2.48 Å
O ×4 at 0.3722 0.0059 0.6638; neighbours 1 S at 1.46 Å, 2 Ca at 2.40–2.93 Å
O ×4 at 0.6473 0.1304 0.9149; neighbours 1 S at 1.47 Å, 2 Ca at 2.44–2.60 Å
O ×4 at 0.5219 0.2409 0.6485; neighbours 1 S at 1.46 Å, 2 Ca at 2.37–2.62 Å
O ×4 at 0.5128 0.3756 0.8200; neighbours 1 S at 1.47 Å, 2 Ca at 2.43–2.48 Å
O ×4 at 0.6655 0.4454 0.8569; neighbours 1 S at 1.49 Å, 2 Ca at 2.44–2.49 Å
O ×4 at 0.6942 0.4937 0.6434; neighbours 2 H at 0.96 Å, 1 Ca at 2.34 Å
O ×2 at 0.5000 0.1424 0.0000; neighbours 2 H at 0.96 Å, 1 Ca at 2.36 Å
Volume 172.8 Å³ per formula unit, formation energy -770 kcal/mol

---

CaH4SO6
Space group C2/c (No. 15), 48 atoms in the conventional cell
Cell: a = 5.527 Å, b = 15.768 Å, c = 6.233 Å, β = 113.26 °
Ca ×4 at 0.5000 0.3248 0.2500; neighbours 8 O at 2.34–2.57 Å
H ×8 at 0.4976 0.0863 0.0052; neighbours 1 O at 0.97 Å
H ×8 at 0.7884 0.4773 0.5259; neighbours 1 O at 0.96 Å
S ×4 at 0.0000 0.1714 0.2500; neighbours 4 O at 1.47 Å
O ×8 at 0.8131 0.4303 0.4378; neighbours 2 H at 0.96 Å, 1 Ca at 2.35 Å
O ×8 at 0.1597 0.2251 0.1619; neighbours 1 S at 1.48 Å, 2 Ca at 2.34–2.49 Å
O ×8 at 0.1687 0.1192 0.4478; neighbours 1 S at 1.47 Å, 1 Ca at 2.57 Å
Volume 124.7 Å³ per formula unit, formation energy -497 kcal/mol

---

CaH6S4O16
Space group P-1 (No. 2), 27 atoms in the conventional cell
Cell: a = 5.339 Å, b = 7.858 Å, c = 8.202 Å, α = 88.52 °, β = 73.91 °, γ = 79.02 °
Ca ×1 at 0.0000 0.0000 0.0000; neighbours 6 O at 2.29–2.32 Å
H ×2 at 0.6823 0.4705 0.8070; neighbours 1 O at 1.00 Å
H ×2 at 0.2875 0.4719 0.6573; neighbours 1 O at 1.01 Å
H ×2 at 0.7443 0.9680 0.5866; neighbours 1 O at 0.99 Å
S ×2 at 0.5357 0.1775 0.7535; neighbours 4 O at 1.44–1.55 Å
S ×2 at 0.9286 0.6586 0.7385; neighbours 4 O at 1.43–1.53 Å
O ×2 at 0.4866 0.6363 0.2734; neighbours 1 S at 1.46 Å
O ×2 at 0.7189 0.0956 0.5810; neighbours 1 H at 0.99 Å, 1 S at 1.55 Å
O ×2 at 0.7159 0.8774 0.2180; neighbours 1 S at 1.44 Å, 1 Ca at 2.32 Å
O ×2 at 0.6661 0.1240 0.8841; neighbours 1 S at 1.44 Å, 1 Ca at 2.29 Å
O ×2 at 0.0399 0.7524 0.8393; neighbours 1 S at 1.43 Å, 1 Ca at 2.32 Å
O ×2 at 0.2423 0.2448 0.3514; neighbours 1 S at 1.43 Å
O ×2 at 0.8499 0.4575 0.3923; neighbours 1 H at 1.01 Å, 1 S at 1.52 Å
O ×2 at 0.2177 0.4637 0.1383; neighbours 1 H at 1.00 Å, 1 S at 1.53 Å
Volume 324.4 Å³ per formula unit, formation energy -973 kcal/mol

---

CaScHSi3O9
Space group P-1 (No. 2), 30 atoms in the conventional cell
Cell: a = 6.750 Å, b = 7.068 Å, c = 7.438 Å, α = 104.43 °, β = 93.32 °, γ = 92.50 °
Ca ×2 at 0.3387 0.9126 0.6670; neighbours 8 O at 2.30–3.06 Å
Sc ×2 at 0.3545 0.4046 0.6405; neighbours 6 O at 2.04–2.24 Å
Si ×2 at 0.1775 0.0890 0.2541; neighbours 4 O at 1.60–1.63 Å
Si ×2 at 0.1414 0.5219 0.2766; neighbours 4 O at 1.60–1.65 Å
Si ×2 at 0.3684 0.7404 0.0430; neighbours 4 O at 1.60–1.65 Å
H ×2 at 0.9718 0.8388 0.3036; neighbours 1 O at 0.99 Å
O ×2 at 0.6651 0.8735 0.5663; neighbours 1 Si at 1.62 Å, 1 Sc at 2.17 Å, 2 Ca at 2.37–2.57 Å
O ×2 at 0.6704 0.4222 0.5649; neighbours 1 Si at 1.65 Å, 2 Sc at 2.19–2.24 Å, 1 Ca at 2.55 Å
O ×2 at 0.4374 0.2386 0.8166; neighbours 1 Si at 1.61 Å, 1 Sc at 2.04 Å, 1 Ca at 2.34 Å
O ×2 at 0.9737 0.9744 0.2876; neighbours 1 H at 0.99 Å, 1 Si at 1.63 Å, 1 Ca at 2.30 Å
O ×2 at 0.9467 0.6277 0.3529; neighbours 1 Si at 1.60 Å, 1 Sc at 2.04 Å
O ×2 at 0.3997 0.6727 0.8251; neighbours 1 Si at 1.60 Å, 1 Sc at 2.04 Å, 1 Ca at 2.33 Å
O ×2 at 0.1007 0.2862 0.2122; neighbours 2 Si at 1.60–1.62 Å
O ×2 at 0.2024 0.5962 0.0973; neighbours 2 Si at 1.62 Å
O ×2 at 0.2831 0.9611 0.0759; neighbours 2 Si at 1.63–1.65 Å, 2 Ca at 3.02–3.06 Å
Volume 171.2 Å³ per formula unit, formation energy -1113 kcal/mol